Relaxed crystal structure (calculated, ±6 kJ/mol per atom)

ThTl
Space group Pbcm (No. 57), 24 atoms in the conventional cell
Cell: a = 10.770 Å, b = 9.894 Å, c = 6.483 Å
Th ×4 at 0.6115 0.7500 0.0000
Th ×4 at 0.3155 0.6275 0.7500
Th ×4 at 0.8836 0.5344 0.7500
Tl ×4 at 0.0772 0.7500 0.0000
Tl ×4 at 0.4092 0.9481 0.7500
Tl ×4 at 0.8538 0.8692 0.7500
Volume 57.6 Å³ per formula unit, formation energy -78 kJ/mol